# Relaxed crystal structures (computed, from a machine-learned potential, ±0.05 eV/atom)

### K2Nb3H11C5Cl6O8
Space group P-1 (No. 2), 70 atoms in the conventional cell
Cell: a = 9.269 Å, b = 9.389 Å, c = 12.506 Å, α = 75.84 °, β = 80.59 °, γ = 81.45 °
K ×2; neighbours 6 O at 2.66–2.91 Å, 1 Cl at 3.48 Å
K ×2; neighbours 6 O at 2.66–3.32 Å, 4 Cl at 3.21–4.00 Å
Nb ×2; neighbours 1 O at 2.19 Å, 4 Cl at 2.45 Å, 2 Nb at 2.89 Å
Nb ×2; neighbours 1 O at 2.21 Å, 4 Cl at 2.46–2.47 Å, 1 Nb at 2.90 Å
Nb ×2; neighbours 1 O at 2.16 Å, 4 Cl at 2.46–2.48 Å, 1 Nb at 2.89 Å
H ×2; neighbours 1 C at 1.10 Å
H ×2; neighbours 1 C at 1.10 Å
H ×2; neighbours 1 C at 1.10 Å
H ×2; neighbours 1 O at 0.98 Å
H ×2; neighbours 1 C at 1.09 Å
H ×2; neighbours 1 C at 1.09 Å
H ×2; neighbours 1 C at 1.09 Å
H ×2; neighbours 1 O at 0.97 Å
H ×2; neighbours 1 C at 1.09 Å
H ×2; neighbours 1 C at 1.09 Å
H ×2; neighbours 1 C at 1.09 Å
C ×2; neighbours 1 H at 1.10 Å, 2 O at 1.24–1.27 Å
C ×2; neighbours 1 H at 1.10 Å, 2 O at 1.24–1.28 Å
C ×2; neighbours 1 H at 1.10 Å, 2 O at 1.23–1.29 Å
C ×2; neighbours 3 H at 1.09 Å, 1 O at 1.43 Å
C ×2; neighbours 3 H at 1.09 Å, 1 O at 1.42 Å
Cl ×2; neighbours 2 Nb at 2.46 Å, 1 K at 4.00 Å
Cl ×2; neighbours 2 Nb at 2.46 Å, 1 K at 3.21 Å
Cl ×2; neighbours 2 Nb at 2.45 Å
Cl ×2; neighbours 2 Nb at 2.46 Å, 1 K at 3.56 Å
Cl ×2; neighbours 2 Nb at 2.47 Å, 2 K at 3.48–3.50 Å
Cl ×2; neighbours 2 Nb at 2.47 Å
O ×2; neighbours 1 C at 1.27 Å, 1 Nb at 2.19 Å, 1 K at 2.79 Å
O ×2; neighbours 1 C at 1.24 Å, 2 K at 2.67–3.32 Å
O ×2; neighbours 1 C at 1.28 Å, 1 Nb at 2.21 Å, 1 K at 2.95 Å
O ×2; neighbours 1 C at 1.24 Å, 1 K at 2.66 Å
O ×2; neighbours 1 C at 1.29 Å, 1 Nb at 2.16 Å, 1 K at 2.75 Å
O ×2; neighbours 1 C at 1.23 Å, 2 K at 2.66–2.91 Å
O ×2; neighbours 1 H at 0.98 Å, 1 C at 1.43 Å, 2 K at 2.76–2.81 Å
O ×2; neighbours 1 H at 0.97 Å, 1 C at 1.42 Å, 2 K at 2.71–2.78 Å
Volume 517.2 Å³ per formula unit, formation energy -1.131 eV/atom

---

### LaH24C3N3Cl6O3
Space group Pnma (No. 62), 160 atoms in the conventional cell
Cell: a = 17.545 Å, b = 8.583 Å, c = 11.395 Å
La ×4; neighbours 3 O at 2.59–2.66 Å, 6 Cl at 2.86–3.03 Å
H ×8; neighbours 1 O at 0.97 Å
H ×8; neighbours 1 C at 1.09 Å
H ×8; neighbours 1 N at 1.03 Å
H ×8; neighbours 1 C at 1.09 Å
H ×4; neighbours 1 N at 1.02 Å
H ×8; neighbours 1 N at 1.03 Å
H ×4; neighbours 1 N at 1.03 Å
H ×8; neighbours 1 O at 0.98 Å
H ×8; neighbours 1 N at 1.03 Å
H ×8; neighbours 1 C at 1.09 Å
H ×4; neighbours 1 C at 1.08 Å
H ×4; neighbours 1 N at 1.02 Å
H ×4; neighbours 1 C at 1.08 Å
H ×8; neighbours 1 O at 0.98 Å
H ×4; neighbours 1 C at 1.08 Å
C ×4; neighbours 3 H at 1.08 Å, 1 N at 1.48 Å
C ×4; neighbours 3 H at 1.08 Å, 1 N at 1.48 Å
C ×4; neighbours 3 H at 1.08 Å, 1 N at 1.48 Å
N ×4; neighbours 3 H at 1.02 Å, 1 C at 1.48 Å
N ×4; neighbours 3 H at 1.03 Å, 1 C at 1.48 Å
N ×4; neighbours 3 H at 1.02 Å, 1 C at 1.48 Å
Cl ×8; neighbours 2 La at 2.91–3.03 Å
Cl ×8; neighbours 1 La at 2.86 Å
Cl ×8
O ×4; neighbours 2 H at 0.97 Å, 1 La at 2.66 Å
O ×4; neighbours 2 H at 0.98 Å, 1 La at 2.59 Å
O ×4; neighbours 2 H at 0.98 Å, 1 La at 2.59 Å
Volume 429.0 Å³ per formula unit, formation energy -0.841 eV/atom

---

### LaH44C14P2N7Cl4O2
Space group Cc (No. 9), 296 atoms in the conventional cell
Cell: a = 17.225 Å, b = 10.867 Å, c = 15.975 Å, β = 98.40 °
La: neighbours 2 O at 2.36 Å, 4 Cl at 2.76–2.87 Å
P: neighbours 1 O at 1.50 Å, 3 N at 1.63 Å
H: neighbours 0 to 1 C at 1.09 Å, 0 to 1 N at 1.03 Å
C: neighbours 3 H at 1.09 Å, 1 N at 1.46–1.48 Å
N: neighbours 2 C at 1.46–1.48 Å, 0 to 1 P at 1.63 Å, 0 to 2 H at 1.03 Å
Cl: neighbours 1 La at 2.76–2.87 Å
O: neighbours 1 P at 1.50 Å, 1 La at 2.36 Å
Volume 739.5 Å³ per formula unit, formation energy -0.420 eV/atom

---

### LaH16C4Cl3O4
Space group P2_1/c (No. 14), 112 atoms in the conventional cell
Cell: a = 8.582 Å, b = 18.439 Å, c = 8.222 Å, β = 108.77 °
La ×4; neighbours 4 O at 2.52–2.56 Å, 4 Cl at 2.85–2.92 Å
H ×4; neighbours 1 O at 0.97 Å
H ×4; neighbours 1 O at 0.97 Å
H ×4; neighbours 1 O at 0.98 Å
H ×4; neighbours 1 O at 0.97 Å
H ×4; neighbours 1 C at 1.09 Å
H ×4; neighbours 1 C at 1.09 Å
H ×4; neighbours 1 C at 1.09 Å
H ×4; neighbours 1 C at 1.09 Å
H ×4; neighbours 1 C at 1.09 Å
H ×4; neighbours 1 C at 1.08 Å
H ×4; neighbours 1 C at 1.09 Å
H ×4; neighbours 1 C at 1.09 Å
H ×4; neighbours 1 C at 1.09 Å
H ×4; neighbours 1 C at 1.09 Å
H ×4; neighbours 1 C at 1.09 Å
H ×4; neighbours 1 C at 1.09 Å
C ×4; neighbours 3 H at 1.09 Å, 1 O at 1.43 Å
C ×4; neighbours 3 H at 1.08 Å, 1 O at 1.44 Å
C ×4; neighbours 3 H at 1.09 Å, 1 O at 1.43 Å
C ×4; neighbours 3 H at 1.09 Å, 1 O at 1.43 Å
Cl ×4; neighbours 2 La at 2.87–2.92 Å
Cl ×4; neighbours 1 La at 2.86 Å
Cl ×4; neighbours 1 La at 2.85 Å
O ×4; neighbours 1 H at 0.97 Å, 1 C at 1.43 Å, 1 La at 2.53 Å
O ×4; neighbours 1 H at 0.97 Å, 1 C at 1.44 Å, 1 La at 2.52 Å
O ×4; neighbours 1 H at 0.97 Å, 1 C at 1.43 Å, 1 La at 2.53 Å
O ×4; neighbours 1 H at 0.98 Å, 1 C at 1.43 Å, 1 La at 2.56 Å
Volume 308.0 Å³ per formula unit, formation energy -0.862 eV/atom